J2SiF6 (Fm-3m), J = K, Rb and Cs (computed, machine-learned potential, ±0.03 eV/atom)

compound,a (Å),volume per formula unit (Å³),J–F distance (Å),energy of formation (eV/atom)
K2SiF6,7.978,126.9,2.84,-3.444
Rb2SiF6,8.326,144.3,2.97,-3.449
Cs2SiF6,8.787,169.6,3.15,-3.460

---

Lowest-energy products of mixtures of solids, 0 K

SiF4 + VF5: no products of lower energy found

HgTe + Sr -> Hg + SrTe
Formation energies (kcal/mol): HgTe -9; Sr 0; Hg 0; SrTe -93.
ΔE = 1×(0) + 1×(-93) − 1×(-9) − 1×(0) = -84 ± 3 kcal/mol

---

Polymorphs of MgSiO6F6 (±9 kJ/mol)

1) P2_1/c, 214.6 Å³ per formula unit, relative energy 0.0 kJ/mol; a = 5.663 Å, b = 11.426 Å, c = 7.142 Å, β = 111.7 °
   Mg (0.500, 0.500, 0.500): 4 F at 1.95 Å, 2 O at 2.20 Å
   Si (0.000, 0.000, 0.000): 6 F at 1.63–1.73 Å
   O (0.519, 0.685, 0.588): 1 O at 1.29 Å, 1 Mg at 2.20 Å
   O (0.676, 0.350, 0.988): 1 O at 1.24 Å
   O (0.371, 0.754, 0.451): 2 O at 1.24–1.29 Å
   F (0.983, 0.360, 0.450): 1 Si at 1.63 Å
   F (0.697, 0.519, 0.327): 1 Si at 1.72 Å, 1 Mg at 1.96 Å
   F (0.143, 0.523, 0.328): 1 Si at 1.73 Å, 1 Mg at 1.95 Å
2) P2_1/c, 183.9 Å³ per formula unit, relative energy 93.0 kJ/mol; a = 6.663 Å, b = 9.010 Å, c = 7.285 Å, β = 122.8 °
   Mg (0.000, 0.500, 0.500): 2 F at 1.86 Å, 4 O at 2.26–2.33 Å
   Si (0.500, 0.000, 0.000): 6 F at 1.64–1.77 Å
   O (0.022, 0.710, 0.680): 1 O at 1.28 Å, 1 Mg at 2.26 Å
   O (0.129, 0.192, 0.445): 2 O at 1.24–1.28 Å
   O (0.833, 0.589, 0.146): 1 O at 1.24 Å, 1 Mg at 2.33 Å
   F (0.497, 0.318, 0.498): 1 Si at 1.64 Å
   F (0.247, 0.502, 0.256): 1 Si at 1.66 Å
   F (0.328, 0.503, 0.618): 1 Si at 1.77 Å, 1 Mg at 1.86 Å

---

Bond lengths by coordination number

bond  neighbours  average length, median (Å)  average length, middle 80% (Å)  crystals  example
Si–F  6           1.69                        1.68–1.69                       59        CrH8SiO4F6
Ge–F  6           1.79                        1.79–1.81                       31        ZnGeO6F6
Sn–F  6           1.96                        1.95–1.97                       73        SnF3
Pb–F  6           2.05                        2.04–2.40                       21        AgPbF6

---

Lowest-energy products of mixtures of solids, 0 K

3 SiF4 + 4 Ho -> 3 Si + 4 HoF3   -19.16 ± 0.4 eV
GeCl4 + TcCl4: no products of lower energy found
2 La2Te3 + WTe2 -> W + 4 LaTe2   -0.50 ± 0.5 eV

---

Coordination of Si by F alone, 96 crystal sites

| neighbours | share |
| --- | --- |
| 4 | 9% |
| 5 | 2% |
| 6 | 89% |

---

Lowest-energy products of mixtures of solids, 0 K

SiF4 + FeF3: no products of lower energy found

Rb2Se + Mg: no products of lower energy found

Lu2S3 + Ag2S = 2 AgLuS2
Formation energies (eV): Lu2S3 -11.690; Ag2S -0.309; AgLuS2 -6.056.
ΔE = 2×(-6.056) − 1×(-11.690) − 1×(-0.309) ≈ -0.11 ± 0.18 eV

BiI3 + KI: no products of lower energy found

---

SiF4 + PbF2: no products of lower energy found

3 HfBr4 + 4 Sc = 3 Hf + 4 ScBr3
Formation energies (eV): HfBr4 -7.3448; Sc 0.0000; Hf 0.0000; ScBr3 -7.3696.
ΔE = 3×(0.0000) + 4×(-7.3696) − 3×(-7.3448) − 4×(0.0000) ≈ -7.44 ± 0.4 eV

TmCl3 + YbCl3: no products of lower energy found

CeBr3 + PBr3: no products of lower energy found

Tl2O3 + SnO2: no products of lower energy found

BeBr2 + ScBr3: no products of lower energy found

SmBr3 + CrBr3: no products of lower energy found

3 CuO + 2 Nd = 3 Cu + Nd2O3
Formation energies (eV): CuO -1.609; Nd 0.000; Cu 0.000; Nd2O3 -18.724.
ΔE = 3×(0.000) + 1×(-18.724) − 3×(-1.609) − 2×(0.000) ≈ -13.90 ± 0.16 eV

---

SiF4 + PuF4: no products of lower energy found
ZnCl2 + UCl6: no products of lower energy found
3 GeS2 + 4 Al ⟶ 3 Ge + 2 Al2S3   -214 ± 10 kcal/mol

---

LFe2 (Fd-3m), L = Nd, Sm, Er and Lu (±0.05 eV per atom)

| compound | a (Å) | volume per formula unit (Å³) | energy of formation (eV per formula unit) |
| --- | --- | --- | --- |
| NdFe2 | 7.410 | 50.9 | 0.06 |
| SmFe2 | 7.363 | 49.9 | -0.05 |
| ErFe2 | 7.248 | 47.6 | -0.29 |
| LuFe2 | 7.195 | 46.6 | -0.35 |